## Crystal structure (computed, machine-learned potential, ±5 kJ/mol per atom)

### Pd3Tl
Space group I4/mmm (No. 139), 16 atoms in the conventional cell
Cell: a = 4.074 Å, c = 15.386 Å
Tl ×4; neighbours 12 Pd at 2.80–2.88 Å
Pd ×4; neighbours 4 Tl at 2.80 Å, 8 Pd at 2.81–2.88 Å
Pd ×4; neighbours 8 Pd at 2.79–2.88 Å, 4 Tl at 2.80 Å
Pd ×4; neighbours 8 Pd at 2.79–2.81 Å, 4 Tl at 2.88 Å
Volume 63.9 Å³ per formula unit, formation energy -127 kJ/mol
Same arrangement of atoms: Pd3In, MgPd3, MnPd3